Crystal structures (calculated, ±1.2 kcal/mol per atom)

Dy3Cu4Ge4
Space group Immm (No. 71), 22 atoms in the conventional cell
Cell: a = 4.168 Å, b = 6.600 Å, c = 13.799 Å
Dy ×4; neighbours 8 Ge at 2.97–3.51 Å, 6 Cu at 2.97–3.04 Å, 5 Dy at 3.60–4.17 Å
Dy ×2; neighbours 6 Ge at 2.92–2.99 Å, 8 Cu at 3.37 Å, 6 Dy at 3.76–4.17 Å
Cu ×8; neighbours 4 Ge at 2.46–2.59 Å, 3 Cu at 2.50–3.16 Å, 5 Dy at 2.97–3.37 Å
Ge ×4; neighbours 6 Cu at 2.52–2.59 Å, 5 Dy at 2.97–3.51 Å
Ge ×4; neighbours 2 Cu at 2.46 Å, 1 Ge at 2.52 Å, 6 Dy at 2.92–3.03 Å
Volume 189.8 Å³ per formula unit, formation energy -184 kcal/mol

CuDy2Ge4O12
Space group P-1 (No. 2), 19 atoms in the conventional cell
Cell: a = 4.891 Å, b = 7.207 Å, c = 7.932 Å, α = 66.17 °, β = 87.05 °, γ = 77.53 °
Dy ×2; neighbours 7 O at 2.25–2.59 Å
Cu ×1; neighbours 4 O at 1.96 Å
Ge ×2; neighbours 4 O at 1.72–1.77 Å
Ge ×2; neighbours 4 O at 1.72–1.79 Å
O ×2; neighbours 1 Ge at 1.73 Å, 2 Dy at 2.27–2.34 Å
O ×2; neighbours 1 Ge at 1.72 Å, 2 Dy at 2.27 Å
O ×2; neighbours 2 Ge at 1.77–1.79 Å, 1 Dy at 2.59 Å
O ×2; neighbours 2 Ge at 1.75 Å
O ×2; neighbours 1 Ge at 1.72 Å, 1 Cu at 1.96 Å, 1 Dy at 2.25 Å
O ×2; neighbours 1 Ge at 1.72 Å, 1 Cu at 1.96 Å, 1 Dy at 2.30 Å
Volume 249.5 Å³ per formula unit, formation energy -1064 kcal/mol

CuDy2Ge2O8
Space group Cm (No. 8), 52 atoms in the conventional cell
Cell: a = 9.470 Å, b = 15.000 Å, c = 5.073 Å, β = 121.88 °
Dy ×4; neighbours 8 O at 2.22–2.71 Å
Dy ×4; neighbours 8 O at 2.27–2.67 Å
Cu ×4; neighbours 5 O at 1.88–2.41 Å
Ge ×2; neighbours 4 O at 1.76 Å
Ge ×4; neighbours 5 O at 1.76–1.94 Å
Ge ×2; neighbours 4 O at 1.75–1.77 Å
O ×4; neighbours 1 Ge at 1.76 Å, 2 Dy at 2.37–2.46 Å, 1 Cu at 2.41 Å
O ×4; neighbours 1 Ge at 1.77 Å, 1 Cu at 1.95 Å, 2 Dy at 2.54–2.71 Å
O ×2; neighbours 1 Ge at 1.75 Å, 2 Dy at 2.26 Å
O ×4; neighbours 1 Ge at 1.78 Å, 1 Cu at 1.97 Å, 2 Dy at 2.43 Å
O ×4; neighbours 2 Ge at 1.77–1.94 Å, 2 Dy at 2.64–2.67 Å
O ×2; neighbours 1 Ge at 1.76 Å, 2 Dy at 2.27 Å
O ×2; neighbours 1 Ge at 1.75 Å, 2 Dy at 2.28 Å
O ×4; neighbours 1 Ge at 1.78 Å, 1 Cu at 2.08 Å, 2 Dy at 2.35–2.37 Å
O ×2; neighbours 1 Ge at 1.76 Å, 2 Dy at 2.27 Å
O ×4; neighbours 1 Cu at 1.88 Å, 1 Ge at 1.93 Å, 2 Dy at 2.22–2.30 Å
Volume 153.0 Å³ per formula unit, formation energy -794 kcal/mol

CuDy3GeS7
Space group P6_3 (No. 173), 24 atoms in the conventional cell
Cell: a = 9.810 Å, c = 5.738 Å
Dy ×6; neighbours 8 S at 2.74–3.16 Å
Cu ×2; neighbours 3 S at 2.24 Å
Ge ×2; neighbours 4 S at 2.18–2.22 Å
S ×6; neighbours 1 Ge at 2.22 Å, 3 Dy at 2.78–2.97 Å
S ×6; neighbours 1 Cu at 2.24 Å, 4 Dy at 2.74–3.16 Å
S ×2; neighbours 1 Ge at 2.18 Å, 3 Dy at 2.90 Å
Volume 239.1 Å³ per formula unit, formation energy -475 kcal/mol
Same arrangement of atoms: CuLa3SiSe7, AgLa3SiSe7, CuEr3SiS7, CuSm3SnSe7